Crystal structures (computed, ±1.2 kcal/mol per atom)

### La3NS3
Space group Pnma (No. 62), 28 atoms in the conventional cell
Cell: a = 12.101 Å, b = 4.149 Å, c = 13.145 Å
La ×4 at 0.9030 0.7500 0.8757; neighbours 1 N at 2.34 Å, 6 S at 2.87–3.47 Å
La ×4 at 0.7683 0.7500 0.6299; neighbours 1 N at 2.33 Å, 6 S at 2.90–3.17 Å
La ×4 at 0.4665 0.7500 0.1518; neighbours 2 N at 2.43 Å, 6 S at 2.89–3.75 Å
S ×4 at 0.7647 0.2500 0.7942; neighbours 6 La at 2.87–3.75 Å
S ×4 at 0.0717 0.2500 0.8928; neighbours 6 La at 2.92–3.20 Å
S ×4 at 0.3524 0.2500 0.0036; neighbours 6 La at 2.90–3.47 Å
N ×4 at 0.4447 0.7500 0.7983; neighbours 4 La at 2.33–2.43 Å
Volume 165.0 Å³ per formula unit, formation energy -365 kcal/mol

### La5Si3N9
Space group Cmce (No. 64), 136 atoms in the conventional cell
Cell: a = 10.606 Å, b = 11.383 Å, c = 16.006 Å
La ×16 at 0.2889 0.2557 0.8693; neighbours 9 N at 2.48–3.33 Å
La ×8 at 0.5000 0.4839 0.6647; neighbours 7 N at 2.49–2.65 Å
La ×8 at 0.5000 0.4939 0.1126; neighbours 10 N at 2.41–3.04 Å
La ×8 at 0.7951 0.5000 0.0000; neighbours 6 N at 2.41–2.78 Å
Si ×8 at 0.5000 0.2613 0.0172; neighbours 4 N at 1.75–1.77 Å
Si ×8 at 0.5000 0.7246 0.7742; neighbours 4 N at 1.71–1.72 Å
Si ×8 at 0.7500 0.5362 0.7500; neighbours 4 N at 1.72 Å
N ×16 at 0.3751 0.3677 0.2418; neighbours 2 Si at 1.71 Å, 4 La at 2.62–2.86 Å
N ×8 at 0.5000 0.7274 0.3764; neighbours 2 Si at 1.72–1.75 Å, 4 La at 2.49–3.07 Å
N ×8 at 0.5000 0.3395 0.7944; neighbours 1 Si at 1.71 Å, 4 La at 2.41–2.71 Å
N ×16 at 0.7382 0.4662 0.6542; neighbours 1 Si at 1.73 Å, 5 La at 2.48–3.33 Å
N ×16 at 0.3681 0.3533 0.0011; neighbours 1 Si at 1.77 Å, 5 La at 2.41–2.94 Å
N ×8 at 0.5000 0.3632 0.4532; neighbours 1 Si at 1.75 Å, 5 La at 2.57–2.94 Å
Volume 241.6 Å³ per formula unit, formation energy -580 kcal/mol